Mixtures of solids and their lowest-energy products at 0 K (computed)

FeBr3 + PrBr3: no products of lower energy found

AlN + LaN: no products of lower energy found

3 CdTe + 2 Y = 3 Cd + Y2Te3
Formation energies (kJ/mol): CdTe −102.5; Y 0.0; Cd 0.0; Y2Te3 −811.8.
ΔE = 3×(0.0) + 1×(−811.8) − 3×(−102.5) − 2×(0.0) ≈ −504 ± 30 kJ/mol

CsF + Hg: no products of lower energy found

MnI2 + Zn: no products of lower energy found

ReS2 + SiS2: no products of lower energy found

Cr2S3 + PdS: no products of lower energy found

2 SnCl2 + Th = 2 Sn + ThCl4
Formation energies (kJ/mol): SnCl2 −333.95; Th 0.00; Sn 0.00; ThCl4 −1201.41.
ΔE = 2×(0.00) + 1×(−1201.41) − 2×(−333.95) − 1×(0.00) ≈ −534 ± 13 kJ/mol

FeF3 + NaF = NaFeF4
Formation energies (kJ/mol): FeF3 −997; NaF −576; NaFeF4 −1602.
ΔE = 1×(−1602) − 1×(−997) − 1×(−576) = −29 ± 4 kJ/mol

AgF + PdF4 = AgF2 + PdF3
Formation energies (kJ/mol): AgF −204; PdF4 −547; AgF2 −322; PdF3 −485.
ΔE = 1×(−322) + 1×(−485) − 1×(−204) − 1×(−547) = −56 ± 5 kJ/mol

* * *

AsCl3 + UCl6: no products of lower energy found

4 MgBr2 + 12 LiBr ⟶ 3 Li2MgBr4 + Li6MgBr8
Formation energies (eV): MgBr2 -5.306; LiBr -3.573; Li2MgBr4 -12.463; Li6MgBr8 -26.761.
ΔE = 3×(-12.463) + 1×(-26.761) − 4×(-5.306) − 12×(-3.573) ≈ -0.05 ± 0.3 eV

SnBr4 + IrBr3: no products of lower energy found

Gd2Se3 + 3 Eu ⟶ 2 Gd + 3 EuSe
Formation energies (eV): Gd2Se3 -10.82; Eu 0.00; Gd 0.00; EuSe -4.73.
ΔE = 2×(0.00) + 3×(-4.73) − 1×(-10.82) − 3×(0.00) = -3.37 ± 0.3 eV

* * *

MoO3 + 2 La = Mo + La2O3
Formation energies (kJ/mol): MoO3 -753; La 0; Mo 0; La2O3 -1792.
ΔE = 1×(0) + 1×(-1792) − 1×(-753) − 2×(0) = -1039 ± 11 kJ/mol

EuCl2 + Zr: no products of lower energy found

MgS + Ga: no products of lower energy found

BaCl2 + BCl3: no products of lower energy found

Cs2O + CrO3 = Cs2CrO4
Formation energies (kJ/mol): Cs2O -339; CrO3 -587; Cs2CrO4 -1425.
ΔE = 1×(-1425) − 1×(-339) − 1×(-587) = -499 ± 11 kJ/mol

Sb2Te3 + 2 Dy = 2 Sb + Dy2Te3
Formation energies (kJ/mol): Sb2Te3 -55.9; Dy 0.0; Sb 0.0; Dy2Te3 -797.5.
ΔE = 2×(0.0) + 1×(-797.5) − 1×(-55.9) − 2×(0.0) ≈ -742 ± 30 kJ/mol

Pr2Te3 + HfTe2: no products of lower energy found

Tb2S3 + MgS: no products of lower energy found

HfTe2 + W: no products of lower energy found

SbF3 + Sm = Sb + SmF3
Formation energies (kJ/mol): SbF3 -933; Sm 0; Sb 0; SmF3 -1693.
ΔE = 1×(0) + 1×(-1693) − 1×(-933) − 1×(0) = -760 ± 10 kJ/mol

* * *

3 AsCl5 + 5 Ho ⟶ 3 As + 5 HoCl3   -3811 ± 40 kJ/mol
Ta2O5 + Sb2O5: no products of lower energy found

* * *

MgSe + ZnSe: no products of lower energy found
4 PdS2 + 5 Gd2S3 ⟶ Gd10S19 + 4 PdS   -62 ± 80 kJ/mol

* * *

3 Na2Te + 5 As2Te3 → 10 As + 6 NaTe3
Formation energies (kJ/mol): Na2Te -321.5; As2Te3 -3.9; As 0.0; NaTe3 -175.5.
ΔE = 10×(0.0) + 6×(-175.5) − 3×(-321.5) − 5×(-3.9) ≈ -69 ± 130 kJ/mol

HoBr3 + BaBr2: no products of lower energy found

CuCl2 + PdCl2: no products of lower energy found

Sb2O5 + SiO2: no products of lower energy found